Crystal structures (calculated, from a machine-learned potential, ±0.05 eV per atom)

### CaMnN2
Space group P6_3/mmc (No. 194), 8 atoms in the conventional cell
Cell: a = 3.066 Å, c = 10.590 Å
Ca ×2 at 0.6667 0.3333 0.2500; neighbours 6 N at 2.39 Å
Mn ×2 at 0.0000 0.0000 0.5000; neighbours 6 N at 2.06 Å
N ×4 at 0.3333 0.6667 0.4009; neighbours 3 Mn at 2.06 Å, 3 Ca at 2.39 Å
Volume 43.1 Å³ per formula unit, formation energy -2.53 eV per formula unit

### Li7CoMn4O12
Space group P-1 (No. 2), 24 atoms in the conventional cell
Cell: a = 2.879 Å, b = 7.617 Å, c = 9.969 Å, α = 110.54 °, β = 91.74 °, γ = 97.60 °
Li ×1 at 0.0000 0.5000 0.5000; neighbours 6 O at 2.02–2.09 Å
Li ×2 at 0.8873 0.1829 0.5780; neighbours 5 O at 1.94–2.10 Å
Li ×2 at 0.5003 0.5077 0.2596; neighbours 6 O at 2.07–2.22 Å
Li ×2 at 0.1762 0.8381 0.9148; neighbours 6 O at 2.00–2.33 Å
Mn ×2 at 0.3310 0.1697 0.8343; neighbours 6 O at 1.90–2.16 Å
Mn ×2 at 0.6389 0.8215 0.6608; neighbours 6 O at 1.78–2.01 Å
Co ×1 at 0.0000 0.5000 0.0000; neighbours 6 O at 1.93 Å
O ×2 at 0.1984 0.9848 0.6371; neighbours 3 Mn at 1.95–1.97 Å, 2 Li at 2.06–2.09 Å
O ×2 at 0.9073 0.3145 0.2954; neighbours 2 Mn at 1.90 Å, 4 Li at 2.00–2.22 Å
O ×2 at 0.5535 0.6526 0.9697; neighbours 2 Co at 1.93 Å, 1 Mn at 1.94 Å, 3 Li at 2.10–2.33 Å
O ×2 at 0.9515 0.3373 0.8000; neighbours 2 Mn at 1.90–2.16 Å, 1 Co at 1.93 Å, 3 Li at 2.07–2.10 Å
O ×2 at 0.5709 0.6822 0.4737; neighbours 1 Mn at 1.78 Å, 5 Li at 1.94–2.09 Å
O ×2 at 0.2890 0.0002 0.1335; neighbours 3 Mn at 1.90–2.16 Å, 3 Li at 2.02–2.09 Å
Volume 202.2 Å³ per formula unit, formation energy -50.15 eV per formula unit

### SmHoRu2
Space group Fm-3m (No. 225), 16 atoms in the conventional cell
Cell: a = 6.768 Å
Sm ×4 at 0.0000 0.0000 0.5000; neighbours 8 Ru at 2.93 Å, 6 Ho at 3.38 Å, 12 Sm at 4.79 Å
Ho ×4 at 0.0000 0.0000 0.0000; neighbours 8 Ru at 2.93 Å, 6 Sm at 3.38 Å, 12 Ho at 4.79 Å
Ru ×8 at 0.2500 0.2500 0.7500; neighbours 4 Sm at 2.93 Å, 4 Ho at 2.93 Å, 6 Ru at 3.38 Å
Volume 77.5 Å³ per formula unit, formation energy -1.03 eV per formula unit